## Crystal structures (computed, ±1.2 kcal/mol per atom)

### CuC32N8F16
Space group P-1 (No. 2), 57 atoms in the conventional cell
Cell: a = 4.809 Å, b = 10.056 Å, c = 14.651 Å, α = 74.38 °, β = 86.73 °, γ = 80.15 °
Cu ×1 at 0.5000 0.5000 0.5000; neighbours 4 N at 1.95 Å
C ×2 at 0.9131 0.3589 0.8628; neighbours 1 F at 1.32 Å, 2 C at 1.39 Å
C ×2 at 0.6739 0.3975 0.7008; neighbours 2 N at 1.32–1.37 Å, 1 C at 1.45 Å
C ×2 at 0.8674 0.5820 0.6236; neighbours 2 N at 1.32–1.37 Å, 1 C at 1.45 Å
C ×2 at 0.0652 0.1600 0.6029; neighbours 3 C at 1.39–1.45 Å
C ×2 at 0.0987 0.4117 0.9076; neighbours 1 F at 1.32 Å, 2 C at 1.39 Å
C ×2 at 0.9879 0.9610 0.7700; neighbours 1 F at 1.32 Å, 2 C at 1.39 Å
C ×2 at 0.3699 0.2675 0.6609; neighbours 2 N at 1.32–1.37 Å, 1 C at 1.45 Å
C ×2 at 0.1496 0.2761 0.5300; neighbours 2 N at 1.32–1.37 Å, 1 C at 1.45 Å
C ×2 at 0.1560 0.5943 0.7650; neighbours 1 F at 1.33 Å, 2 C at 1.38 Å
C ×2 at 0.2051 0.1545 0.6856; neighbours 3 C at 1.39–1.45 Å
C ×2 at 0.2175 0.5288 0.8593; neighbours 1 F at 1.32 Å, 2 C at 1.39 Å
C ×2 at 0.8501 0.4252 0.7686; neighbours 3 C at 1.39–1.45 Å
C ×2 at 0.8850 0.0658 0.6036; neighbours 1 F at 1.33 Å, 2 C at 1.39 Å
C ×2 at 0.9716 0.5420 0.7199; neighbours 3 C at 1.38–1.45 Å
C ×2 at 0.8488 0.9663 0.6877; neighbours 1 F at 1.33 Å, 2 C at 1.39 Å
C ×2 at 0.1675 0.0551 0.7697; neighbours 1 F at 1.32 Å, 2 C at 1.39 Å
N ×2 at 0.6899 0.4936 0.6153; neighbours 2 C at 1.37 Å, 1 Cu at 1.95 Å
N ×2 at 0.3315 0.3373 0.5675; neighbours 2 C at 1.37 Å, 1 Cu at 1.95 Å
N ×2 at 0.5273 0.2934 0.7232; neighbours 2 C at 1.32 Å
N ×2 at 0.9461 0.6875 0.5575; neighbours 2 C at 1.32 Å
F ×2 at 0.8022 0.2489 0.9112; neighbours 1 C at 1.32 Å
F ×2 at 0.1642 0.3524 0.9975; neighbours 1 C at 1.32 Å
F ×2 at 0.2787 0.7034 0.7213; neighbours 1 C at 1.33 Å
F ×2 at 0.3920 0.5764 0.9049; neighbours 1 C at 1.32 Å
F ×2 at 0.2980 0.0465 0.8487; neighbours 1 C at 1.32 Å
F ×2 at 0.9477 0.8632 0.8481; neighbours 1 C at 1.32 Å
F ×2 at 0.6791 0.8740 0.6914; neighbours 1 C at 1.33 Å
F ×2 at 0.7430 0.0684 0.5279; neighbours 1 C at 1.33 Å
Volume 672.3 Å³ per formula unit, formation energy -507 kcal/mol

### CuC9NS2F10
Space group C2/c (No. 15), 92 atoms in the conventional cell
Cell: a = 15.562 Å, b = 10.469 Å, c = 8.499 Å, β = 100.45 °
Cu ×4 at 0.0000 0.0917 0.7500; neighbours 2 C at 1.97 Å, 2 S at 2.29 Å
C ×8 at 0.9194 0.2195 0.8134; neighbours 2 F at 1.34 Å, 1 C at 1.54 Å, 1 Cu at 1.97 Å
C ×8 at 0.8425 0.2474 0.6760; neighbours 3 F at 1.32 Å, 1 C at 1.54 Å
C ×8 at 0.9237 0.6443 0.7342; neighbours 1 C at 1.28 Å, 1 N at 1.32 Å
C ×8 at 0.8469 0.6011 0.6796; neighbours 1 C at 1.28 Å
C ×4 at 0.0000 0.8435 0.7500; neighbours 1 N at 1.48 Å, 2 S at 1.66 Å
S ×8 at 0.4187 0.4223 0.8092; neighbours 1 C at 1.66 Å, 1 Cu at 2.29 Å
N ×4 at 0.0000 0.7021 0.7500; neighbours 3 C at 1.32–1.48 Å
F ×8 at 0.9551 0.3316 0.8672; neighbours 1 C at 1.34 Å
F ×8 at 0.8849 0.1689 0.9352; neighbours 1 C at 1.36 Å
F ×8 at 0.3054 0.6383 0.6186; neighbours 1 C at 1.33 Å
F ×8 at 0.7831 0.3186 0.7272; neighbours 1 C at 1.32 Å
F ×8 at 0.8707 0.3079 0.5578; neighbours 1 C at 1.33 Å
Volume 340.4 Å³ per formula unit, formation energy -186 kcal/mol

### CuC2S2O6F6
Space group P-1 (No. 2), 17 atoms in the conventional cell
Cell: a = 4.774 Å, b = 4.932 Å, c = 10.552 Å, α = 87.95 °, β = 77.22 °, γ = 61.93 °
Cu ×1 at 0.5000 0.5000 0.0000; neighbours 6 O at 1.97–2.28 Å
C ×2 at 0.0525 0.7113 0.6674; neighbours 3 F at 1.32 Å, 1 S at 1.83 Å
S ×2 at 0.0550 0.2246 0.1547; neighbours 3 O at 1.43–1.46 Å, 1 C at 1.83 Å
O ×2 at 0.0940 0.9241 0.1289; neighbours 1 S at 1.43 Å, 1 Cu at 2.28 Å
O ×2 at 0.2203 0.5199 0.8838; neighbours 1 S at 1.46 Å, 1 Cu at 1.97 Å
O ×2 at 0.6453 0.7521 0.8826; neighbours 1 S at 1.46 Å, 1 Cu at 1.97 Å
F ×2 at 0.6704 0.2813 0.3790; neighbours 1 C at 1.32 Å
F ×2 at 0.8182 0.9316 0.6198; neighbours 1 C at 1.32 Å
F ×2 at 0.0872 0.4403 0.6327; neighbours 1 C at 1.32 Å
Volume 213.1 Å³ per formula unit, formation energy -581 kcal/mol

### K2FeCuC12
Space group Fm-3m (No. 225), 64 atoms in the conventional cell
Cell: a = 10.045 Å
K ×8 at 0.2500 0.7500 0.2500; neighbours 6 K at 5.02 Å
Fe ×4 at 0.0000 0.5000 0.0000; neighbours 6 C at 1.92 Å
Cu ×4 at 0.0000 0.5000 0.5000; neighbours 6 C at 1.88 Å
C ×24 at 0.6907 0.0000 0.0000; neighbours 1 C at 1.23 Å, 1 Fe at 1.92 Å
C ×24 at 0.8132 0.0000 0.0000; neighbours 1 C at 1.23 Å, 1 Cu at 1.88 Å
Volume 253.4 Å³ per formula unit, formation energy 465 kcal/mol

### Li2CuFeC6N6
Space group P-1 (No. 2), 16 atoms in the conventional cell
Cell: a = 5.999 Å, b = 6.002 Å, c = 7.080 Å, α = 66.52 °, β = 67.66 °, γ = 62.86 °
Li ×2 at 0.2610 0.2051 0.3943; neighbours 4 N at 1.98–2.33 Å
Fe ×1 at 0.0000 0.0000 0.0000; neighbours 6 C at 1.87–1.90 Å
Cu ×1 at 0.5000 0.5000 0.5000; neighbours 4 N at 1.98–2.05 Å
C ×2 at 0.7764 0.2870 0.8407; neighbours 1 N at 1.17 Å, 1 Fe at 1.88 Å
C ×2 at 0.0290 0.8135 0.8233; neighbours 1 N at 1.17 Å, 1 Fe at 1.90 Å
C ×2 at 0.2731 0.0955 0.7970; neighbours 1 N at 1.18 Å, 1 Fe at 1.87 Å
N ×2 at 0.5628 0.8433 0.3436; neighbours 1 C at 1.18 Å, 1 Cu at 2.05 Å, 2 Li at 2.16–2.33 Å
N ×2 at 0.3493 0.5472 0.2760; neighbours 1 C at 1.17 Å, 1 Cu at 1.98 Å, 1 Li at 2.12 Å
N ×2 at 0.9570 0.2782 0.3010; neighbours 1 C at 1.17 Å, 1 Li at 1.98 Å
Volume 201.9 Å³ per formula unit, formation energy 10 kcal/mol

### Cu2FeC6N6
Space group Cm (No. 8), 30 atoms in the conventional cell
Cell: a = 10.016 Å, b = 10.021 Å, c = 7.177 Å, β = 130.54 °
Fe ×2 at 0.4961 0.5000 0.0140; neighbours 6 C at 1.92–1.94 Å
Cu ×2 at 0.3814 0.0000 0.3185; neighbours 3 N at 1.89–2.14 Å, 2 C at 2.09–2.15 Å
Cu ×2 at 0.4893 0.0000 0.9794; neighbours 5 N at 1.94–2.30 Å
C ×2 at 0.7740 0.0000 0.6846; neighbours 1 N at 1.16 Å, 1 Fe at 1.92 Å
C ×2 at 0.1933 0.0000 0.3600; neighbours 1 N at 1.18 Å, 1 Fe at 1.92 Å, 1 Cu at 2.09 Å
C ×2 at 0.1490 0.0000 0.9368; neighbours 1 N at 1.18 Å, 1 Fe at 1.94 Å, 1 Cu at 2.15 Å
C ×2 at 0.8380 0.0000 0.0791; neighbours 1 N at 1.16 Å, 1 Fe at 1.92 Å
C ×4 at 0.4944 0.3087 0.0093; neighbours 1 N at 1.16 Å, 1 Fe at 1.92 Å
N ×2 at 0.2698 0.0000 0.9443; neighbours 1 C at 1.18 Å, 2 Cu at 2.04–2.14 Å
N ×2 at 0.3288 0.0000 0.5625; neighbours 1 C at 1.18 Å, 2 Cu at 2.13–2.30 Å
N ×2 at 0.6275 0.0000 0.5068; neighbours 1 C at 1.16 Å, 1 Cu at 1.89 Å
N ×2 at 0.7279 0.0000 0.0908; neighbours 1 C at 1.16 Å, 1 Cu at 1.97 Å
N ×4 at 0.4931 0.1931 0.0024; neighbours 1 C at 1.16 Å, 1 Cu at 1.94 Å
Volume 273.7 Å³ per formula unit, formation energy 158 kcal/mol

### Cu3Fe2C12N12
Space group Pm (No. 6), 29 atoms in the conventional cell
Cell: a = 7.076 Å, b = 10.146 Å, c = 7.487 Å, β = 91.28 °
Fe ×1 at 0.0057 0.5000 0.9896; neighbours 6 N at 1.91–1.96 Å
Fe ×1 at 0.4930 0.0000 0.5025; neighbours 6 N at 1.88–1.97 Å
Cu ×1 at 0.9712 0.0000 0.0017; neighbours 5 C at 2.01–2.13 Å
Cu ×1 at 0.5050 0.5000 0.4904; neighbours 6 C at 2.01–2.10 Å
Cu ×1 at 0.4186 0.0000 0.1153; neighbours 2 C at 1.85–2.17 Å, 2 N at 2.02–2.11 Å
C ×1 at 0.3686 0.0000 0.8717; neighbours 1 N at 1.16 Å, 1 Cu at 1.85 Å
C ×1 at 0.7081 0.5000 0.2903; neighbours 1 N at 1.16 Å, 1 Cu at 2.10 Å
C ×2 at 0.0026 0.8034 0.9894; neighbours 1 N at 1.16 Å, 1 Cu at 2.01 Å
C ×2 at 0.5005 0.3016 0.4941; neighbours 1 N at 1.16 Å, 1 Cu at 2.01 Å
C ×1 at 0.1434 0.0000 0.2383; neighbours 1 N at 1.18 Å, 2 Cu at 2.13–2.17 Å
C ×1 at 0.7066 0.5000 0.6870; neighbours 1 N at 1.16 Å, 1 Cu at 2.03 Å
C ×1 at 0.8354 0.0000 0.7592; neighbours 1 N at 1.16 Å, 1 Cu at 2.04 Å
C ×1 at 0.3044 0.5000 0.2927; neighbours 1 N at 1.16 Å, 1 Cu at 2.03 Å
C ×1 at 0.7274 0.0000 0.1616; neighbours 1 N at 1.18 Å, 1 Cu at 2.12 Å
C ×1 at 0.3027 0.5000 0.6898; neighbours 1 N at 1.16 Å, 1 Cu at 2.09 Å
N ×1 at 0.3595 0.0000 0.7168; neighbours 1 C at 1.16 Å, 1 Fe at 1.88 Å
N ×1 at 0.8158 0.5000 0.1753; neighbours 1 C at 1.16 Å, 1 Fe at 1.96 Å
N ×2 at 0.0057 0.6891 0.9891; neighbours 1 C at 1.16 Å, 1 Fe at 1.92 Å
N ×2 at 0.4942 0.1878 0.4995; neighbours 1 C at 1.16 Å, 1 Fe at 1.91 Å
N ×1 at 0.2618 0.0000 0.3514; neighbours 1 C at 1.18 Å, 1 Fe at 1.97 Å, 1 Cu at 2.11 Å
N ×1 at 0.8158 0.5000 0.8044; neighbours 1 C at 1.16 Å, 1 Fe at 1.91 Å
N ×1 at 0.7201 0.0000 0.6462; neighbours 1 C at 1.16 Å, 1 Fe at 1.91 Å
N ×1 at 0.1955 0.5000 0.1750; neighbours 1 C at 1.16 Å, 1 Fe at 1.91 Å
N ×1 at 0.6387 0.0000 0.2927; neighbours 1 C at 1.18 Å, 1 Fe at 1.90 Å, 1 Cu at 2.02 Å
N ×1 at 0.1950 0.5000 0.8047; neighbours 1 C at 1.16 Å, 1 Fe at 1.95 Å
Volume 537.3 Å³ per formula unit, formation energy 412 kcal/mol

### CuFeC5N6O
Space group I4mm (No. 107), 28 atoms in the conventional cell
Cell: a = 7.125 Å, c = 10.908 Å
Fe ×2 at 0.5000 0.5000 0.4963; neighbours 1 N at 1.65 Å, 5 C at 1.93 Å
Cu ×2 at 0.0000 0.0000 0.4779; neighbours 5 N at 1.98–2.16 Å
C ×2 at 0.0000 0.0000 0.1739; neighbours 1 N at 1.16 Å, 1 Fe at 1.94 Å
C ×8 at 0.1908 0.8092 0.0065; neighbours 1 N at 1.16 Å, 1 Fe at 1.93 Å
N ×8 at 0.6944 0.3056 0.0034; neighbours 1 C at 1.16 Å, 1 Cu at 1.98 Å
N ×2 at 0.0000 0.0000 0.2801; neighbours 1 C at 1.16 Å, 1 Cu at 2.16 Å
N ×2 at 0.5000 0.5000 0.3447; neighbours 1 O at 1.13 Å, 1 Fe at 1.65 Å
O ×2 at 0.5000 0.5000 0.2411; neighbours 1 N at 1.13 Å
Volume 276.9 Å³ per formula unit, formation energy 118 kcal/mol